Relaxed crystal structures (calculated, ±1.2 kcal/mol per atom)

EuAs
Space group P-62m (No. 189), 12 atoms in the conventional cell
Cell: a = 8.084 Å, c = 6.132 Å
Eu ×3; neighbours 6 As at 3.12–3.16 Å, 10 Eu at 4.09–4.53 Å
Eu ×3; neighbours 6 As at 3.07–3.11 Å, 12 Eu at 4.09–4.83 Å
As ×2; neighbours 1 As at 2.50 Å, 6 Eu at 3.11–3.12 Å
As ×4; neighbours 1 As at 2.58 Å, 6 Eu at 3.07–3.16 Å
Volume 57.8 Å³ per formula unit, formation energy −58 kcal/mol

---

Eu5As4
Space group Cmce (No. 64), 36 atoms in the conventional cell
Cell: a = 15.681 Å, b = 7.976 Å, c = 8.003 Å
Eu ×16; neighbours 6 As at 3.06–3.36 Å, 10 Eu at 3.56–4.54 Å
Eu ×4; neighbours 6 As at 3.12–3.22 Å, 8 Eu at 3.72–3.77 Å
As ×8; neighbours 7 Eu at 3.06–3.12 Å
As ×8; neighbours 1 As at 2.57 Å, 8 Eu at 3.21–3.36 Å
Volume 250.2 Å³ per formula unit, formation energy −276 kcal/mol

---

Eu3Ga2As4
Space group C2/c (No. 15), 36 atoms in the conventional cell
Cell: a = 13.331 Å, b = 10.399 Å, c = 6.696 Å, β = 90.96 °
Eu ×8; neighbours 6 As at 3.02–3.45 Å, 3 Ga at 3.48–3.83 Å, 6 Eu at 3.81–4.32 Å
Eu ×4; neighbours 6 As at 2.99–3.17 Å, 4 Ga at 3.50–3.74 Å, 4 Eu at 3.81–3.95 Å
Ga ×8; neighbours 4 As at 2.46–2.54 Å, 5 Eu at 3.48–3.83 Å
As ×8; neighbours 2 Ga at 2.52–2.54 Å, 5 Eu at 3.12–3.45 Å
As ×8; neighbours 2 Ga at 2.46–2.47 Å, 4 Eu at 2.99–3.08 Å
Volume 232.0 Å³ per formula unit, formation energy −215 kcal/mol

---

Eu3Ge2As4
Space group P2_1/c (No. 14), 36 atoms in the conventional cell
Cell: a = 7.506 Å, b = 18.197 Å, c = 7.381 Å, β = 111.66 °
Eu ×4; neighbours 6 As at 3.06–3.21 Å, 1 Ge at 3.61 Å, 8 Eu at 4.23–4.61 Å
Eu ×4; neighbours 6 As at 3.07–3.23 Å, 2 Ge at 3.48–3.59 Å, 9 Eu at 4.06–4.61 Å
Eu ×4; neighbours 6 As at 3.06–3.17 Å, 2 Ge at 3.60–3.75 Å, 9 Eu at 4.06–4.55 Å
Ge ×4; neighbours 3 As at 2.41–2.50 Å, 1 Ge at 2.45 Å, 3 Eu at 3.48–3.60 Å
Ge ×4; neighbours 1 Ge at 2.45 Å, 3 As at 2.45–2.48 Å, 2 Eu at 3.61–3.75 Å
As ×4; neighbours 1 Ge at 2.41 Å, 5 Eu at 3.06–3.09 Å
As ×4; neighbours 2 Ge at 2.45–2.50 Å, 4 Eu at 3.13–3.21 Å
As ×4; neighbours 1 Ge at 2.42 Å, 5 Eu at 3.07–3.09 Å
As ×4; neighbours 2 Ge at 2.48 Å, 4 Eu at 3.13–3.23 Å
Volume 234.3 Å³ per formula unit, formation energy −193 kcal/mol

---

Na4Eu2GeAs4
Space group Cc (No. 9), 44 atoms in the conventional cell
Cell: a = 9.527 Å, b = 16.441 Å, c = 7.327 Å, β = 91.37 °
Na ×4; neighbours 5 As at 3.04–3.39 Å, 1 Ge at 3.31 Å, 4 Na at 3.31–3.63 Å, 4 Eu at 3.75–4.01 Å
Na ×4; neighbours 4 As at 2.88–3.14 Å, 3 Eu at 3.44–3.63 Å, 4 Na at 3.54–4.12 Å
Na ×4; neighbours 4 As at 2.90–3.11 Å, 2 Na at 3.31–4.04 Å, 3 Eu at 3.45–3.81 Å
Na ×4; neighbours 4 As at 2.95–3.14 Å, 4 Na at 3.33–4.12 Å, 2 Eu at 3.45–3.63 Å
Eu ×4; neighbours 6 As at 3.10–3.59 Å, 2 Ge at 3.27–3.60 Å, 7 Na at 3.44–4.01 Å, 1 Eu at 4.12 Å
Eu ×4; neighbours 6 As at 3.09–3.44 Å, 2 Ge at 3.25–3.65 Å, 5 Na at 3.44–3.99 Å, 3 Eu at 3.74–4.12 Å
Ge ×4; neighbours 4 As at 2.43–2.50 Å, 4 Eu at 3.25–3.65 Å, 1 Na at 3.31 Å
As ×4; neighbours 1 Ge at 2.48 Å, 4 Na at 3.04–3.14 Å, 4 Eu at 3.09–3.59 Å
As ×4; neighbours 1 Ge at 2.46 Å, 4 Na at 2.98–3.39 Å, 3 Eu at 3.10–3.28 Å
As ×4; neighbours 1 Ge at 2.50 Å, 4 Na at 2.93–3.15 Å, 3 Eu at 3.11–3.21 Å
As ×4; neighbours 1 Ge at 2.43 Å, 5 Na at 2.88–3.35 Å, 2 Eu at 3.10–3.19 Å
Volume 286.8 Å³ per formula unit, formation energy −197 kcal/mol

---

Eu4Ir8As7
Space group P2_1/m (No. 11), 38 atoms in the conventional cell
Cell: a = 13.055 Å, b = 4.088 Å, c = 13.512 Å, β = 98.38 °
Eu ×2; neighbours 7 As at 3.10–3.83 Å, 9 Ir at 3.14–3.31 Å, 5 Eu at 4.09–4.87 Å
Eu ×2; neighbours 7 As at 3.10–3.80 Å, 9 Ir at 3.15–3.35 Å, 4 Eu at 4.09–4.18 Å
Eu ×2; neighbours 7 As at 2.97–3.39 Å, 9 Ir at 3.19–3.79 Å, 4 Eu at 4.09–4.43 Å
Eu ×2; neighbours 8 As at 2.89–3.60 Å, 9 Ir at 3.17–3.82 Å, 3 Eu at 4.09–4.87 Å
As ×2; neighbours 4 Ir at 2.41–2.57 Å, 5 Eu at 3.31–3.80 Å
As ×2; neighbours 5 Ir at 2.43–2.53 Å, 4 Eu at 3.14–3.48 Å
As ×2; neighbours 5 Ir at 2.42–2.50 Å, 4 Eu at 3.13–3.20 Å
As ×2; neighbours 4 Ir at 2.37–2.49 Å, 5 Eu at 3.13–3.60 Å
As ×2; neighbours 5 Ir at 2.43–2.49 Å, 4 Eu at 3.10 Å
As ×2; neighbours 4 Ir at 2.42 Å, 4 Eu at 2.89–3.83 Å
As ×2; neighbours 4 Ir at 2.42 Å, 3 Eu at 2.97–3.13 Å
Ir ×2; neighbours 4 As at 2.41–2.47 Å, 2 Ir at 2.81 Å, 4 Eu at 3.27–3.40 Å
Ir ×2; neighbours 4 As at 2.43–2.48 Å, 2 Ir at 2.88 Å, 5 Eu at 3.23–3.82 Å
Ir ×2; neighbours 4 As at 2.41–2.43 Å, 2 Ir at 2.94 Å, 5 Eu at 3.38–3.79 Å
Ir ×2; neighbours 4 As at 2.44–2.49 Å, 4 Ir at 2.84–2.88 Å, 4 Eu at 3.22–3.35 Å
Ir ×2; neighbours 4 As at 2.40–2.47 Å, 2 Ir at 2.85 Å, 4 Eu at 3.14–3.54 Å
Ir ×2; neighbours 4 As at 2.45–2.57 Å, 4 Ir at 2.81–2.91 Å, 4 Eu at 3.25–3.48 Å
Ir ×2; neighbours 3 As at 2.37–2.43 Å, 6 Eu at 3.15–3.24 Å
Ir ×2; neighbours 4 As at 2.49–2.53 Å, 4 Ir at 2.84 Å, 4 Eu at 3.28–3.55 Å
Volume 356.7 Å³ per formula unit, formation energy −303 kcal/mol

---

KEuAsS3
Space group P2_1/c (No. 14), 24 atoms in the conventional cell
Cell: a = 8.871 Å, b = 8.388 Å, c = 8.553 Å, β = 107.48 °
K ×4; neighbours 8 S at 3.14–4.01 Å
Eu ×4; neighbours 8 S at 2.96–3.27 Å
As ×4; neighbours 3 S at 2.23–2.28 Å
S ×4; neighbours 1 As at 2.23 Å, 2 Eu at 2.96–3.27 Å, 4 K at 3.25–4.01 Å
S ×4; neighbours 1 As at 2.28 Å, 4 Eu at 3.04–3.22 Å, 1 K at 3.37 Å
S ×4; neighbours 1 As at 2.23 Å, 2 Eu at 3.04 Å, 3 K at 3.14–3.44 Å
Volume 151.7 Å³ per formula unit, formation energy −187 kcal/mol

---

LiEuAsS3
Space group P2_1/c (No. 14), 24 atoms in the conventional cell
Cell: a = 5.693 Å, b = 13.119 Å, c = 7.133 Å, β = 104.90 °
Li ×4; neighbours 4 S at 2.46–2.60 Å
Eu ×4; neighbours 7 S at 2.93–3.13 Å
As ×4; neighbours 3 S at 2.23–2.27 Å
S ×4; neighbours 1 As at 2.27 Å, 2 Li at 2.46–2.52 Å, 2 Eu at 2.98–3.13 Å
S ×4; neighbours 1 As at 2.23 Å, 1 Li at 2.54 Å, 2 Eu at 2.95–2.99 Å
S ×4; neighbours 1 As at 2.27 Å, 1 Li at 2.60 Å, 3 Eu at 2.93–3.08 Å
Volume 128.7 Å³ per formula unit, formation energy −182 kcal/mol